# Crystal structures (calculated, ±3 kJ/mol per atom)

### Ba3LaTa3O12
Space group R3m (No. 160), 57 atoms in the conventional cell
Cell: a = 5.720 Å, c = 27.470 Å
Ba ×3 at 0.3333 0.6667 0.9555; neighbours 12 O at 2.74–2.88 Å
Ba ×3 at 0.0000 0.0000 0.7118; neighbours 12 O at 2.70–2.92 Å
Ba ×3 at 0.0000 0.0000 0.8670; neighbours 12 O at 2.71–2.99 Å
La ×3 at 0.3333 0.6667 0.8091; neighbours 12 O at 2.46–3.24 Å
Ta ×3 at 0.6667 0.3333 0.7570; neighbours 6 O at 1.87–2.16 Å
Ta ×3 at 0.6667 0.3333 0.9090; neighbours 6 O at 1.89–2.14 Å
Ta ×3 at 0.3333 0.6667 0.6668; neighbours 6 O at 1.97–2.01 Å
O ×9 at 0.8343 0.1657 0.9579; neighbours 2 Ta at 2.01–2.14 Å, 4 Ba at 2.86–2.99 Å
O ×9 at 0.4977 0.5023 0.7073; neighbours 2 Ta at 1.97–2.16 Å, 3 Ba at 2.86 Å, 1 La at 3.24 Å
O ×9 at 0.8326 0.1674 0.7891; neighbours 1 Ta at 1.87 Å, 2 Ba at 2.70 Å, 2 La at 2.91 Å
O ×9 at 0.4996 0.5004 0.8757; neighbours 1 Ta at 1.89 Å, 1 La at 2.46 Å, 3 Ba at 2.74–2.87 Å
Volume 259.5 Å³ per formula unit, formation energy -6191 kJ/mol
Same arrangement of atoms: Sr3LaTa3O12

---

### BaLa4Ti4O15
Space group P-3c1 (No. 165), 48 atoms in the conventional cell
Cell: a = 5.559 Å, c = 21.889 Å
Ba ×2 at 0.0000 0.0000 0.7500; neighbours 12 O at 2.65–2.91 Å
La ×4 at 0.3333 0.6667 0.5404; neighbours 12 O at 2.45–3.13 Å
La ×4 at 0.6667 0.3333 0.6425; neighbours 12 O at 2.49–3.07 Å
Ti ×4 at 0.3333 0.6667 0.6975; neighbours 6 O at 1.94–1.98 Å
Ti ×4 at 0.0000 0.0000 0.5885; neighbours 6 O at 1.85–2.11 Å
O ×12 at 0.2237 0.8816 0.6470; neighbours 2 Ti at 1.94–2.11 Å, 3 La at 2.49–3.07 Å, 1 Ba at 2.81 Å
O ×6 at 0.5235 0.0000 0.7500; neighbours 2 Ti at 1.98 Å, 2 Ba at 2.65–2.91 Å, 2 La at 2.85 Å
O ×12 at 0.6592 0.7683 0.4479; neighbours 1 Ti at 1.85 Å, 4 La at 2.45–3.13 Å
Volume 292.9 Å³ per formula unit, formation energy -8349 kJ/mol

---

### BaLa2Ti3O10
Space group Ama2 (No. 40), 64 atoms in the conventional cell
Cell: a = 7.635 Å, b = 26.491 Å, c = 3.960 Å
Ba ×4 at 0.2500 0.9245 0.5013; neighbours 12 O at 2.58–2.99 Å
La ×4 at 0.2500 0.7605 0.5021; neighbours 11 O at 2.50–3.33 Å
La ×4 at 0.2500 0.5821 0.0068; neighbours 12 O at 2.52–3.12 Å
Ti ×8 at 0.5060 0.6547 0.5122; neighbours 6 O at 1.81–2.17 Å
Ti ×4 at 0.5000 0.5000 0.5153; neighbours 6 O at 1.88–2.08 Å
O ×4 at 0.2500 0.6636 0.4916; neighbours 2 Ti at 1.97 Å, 3 La at 2.57–2.97 Å
O ×8 at 0.5043 0.8534 0.4937; neighbours 2 Ti at 1.92–2.07 Å, 2 La at 2.54–3.13 Å, 1 Ba at 2.71 Å
O ×8 at 0.5589 0.7213 0.5013; neighbours 1 Ti at 1.81 Å, 3 La at 2.50–2.58 Å
O ×4 at 0.2500 0.9932 0.9895; neighbours 2 Ti at 1.92 Å, 2 Ba at 2.66–2.72 Å, 2 La at 3.03–3.12 Å
O ×4 at 0.2500 0.8611 0.9957; neighbours 2 Ti at 1.91 Å, 2 Ba at 2.58–2.61 Å, 2 La at 3.31–3.33 Å
O ×8 at 0.4584 0.5740 0.4965; neighbours 2 Ti at 1.99–2.17 Å, 2 La at 2.52–2.58 Å, 2 Ba at 2.97–2.99 Å
O ×4 at 0.5000 0.0000 0.4900; neighbours 2 Ti at 1.88–2.08 Å, 2 Ba at 2.76 Å, 2 La at 2.89 Å
Volume 200.2 Å³ per formula unit, formation energy -5451 kJ/mol

---

### Ba3LaV3O12
Space group P1 (No. 1), 38 atoms in the conventional cell
Cell: a = 5.638 Å, b = 9.481 Å, c = 11.318 Å, α = 93.13 °, β = 104.36 °, γ = 90.37 °
Ba ×1 at 0.6662 0.6828 0.3152; neighbours 10 O at 2.64–3.47 Å
Ba ×1 at 0.9660 0.9897 0.0003; neighbours 12 O at 2.68–3.60 Å
Ba ×1 at 0.3398 0.3355 0.6649; neighbours 12 O at 2.66–3.40 Å
Ba ×1 at 0.8004 0.0019 0.6021; neighbours 10 O at 2.54–2.98 Å
Ba ×1 at 0.1383 0.3390 0.2771; neighbours 10 O at 2.57–3.01 Å
Ba ×1 at 0.1988 0.9894 0.3974; neighbours 9 O at 2.61–3.26 Å
La ×1 at 0.5190 0.3584 0.0336; neighbours 9 O at 2.43–3.31 Å
La ×1 at 0.8716 0.6580 0.7556; neighbours 9 O at 2.39–3.36 Å
V ×1 at 0.5809 0.0332 0.2030; neighbours 4 O at 1.66–1.75 Å
V ×1 at 0.9557 0.3356 0.8729; neighbours 4 O at 1.67–1.72 Å
V ×1 at 0.2765 0.6732 0.5504; neighbours 4 O at 1.68–1.74 Å
V ×1 at 0.7397 0.3334 0.4726; neighbours 4 O at 1.70–1.74 Å
V ×1 at 0.0580 0.6393 0.1133; neighbours 4 O at 1.70–1.73 Å
V ×1 at 0.3929 0.9840 0.7899; neighbours 4 O at 1.71–1.73 Å
O ×1 at 0.9870 0.2287 0.4746; neighbours 1 V at 1.71 Å, 4 Ba at 2.69–2.98 Å
O ×1 at 0.3190 0.5395 0.1381; neighbours 1 V at 1.73 Å, 1 La at 2.47 Å, 2 Ba at 2.72–2.87 Å
O ×1 at 0.6494 0.8849 0.7924; neighbours 1 V at 1.72 Å, 1 La at 2.56 Å, 2 Ba at 2.71–2.78 Å
O ×1 at 0.5041 0.2222 0.4805; neighbours 1 V at 1.71 Å, 4 Ba at 2.66–2.96 Å
O ×1 at 0.8359 0.5272 0.1403; neighbours 1 V at 1.73 Å, 1 La at 2.43 Å, 2 Ba at 2.74–2.77 Å
O ×1 at 0.1449 0.8875 0.8051; neighbours 1 V at 1.71 Å, 1 La at 2.61 Å, 2 Ba at 2.78–2.88 Å
O ×1 at 0.6574 0.4066 0.3347; neighbours 1 V at 1.70 Å, 3 Ba at 2.64–3.01 Å, 1 La at 3.31 Å
O ×1 at 0.9770 0.7040 0.9720; neighbours 1 V at 1.70 Å, 1 La at 2.39 Å, 1 Ba at 2.71 Å
O ×1 at 0.3146 0.0471 0.6467; neighbours 1 V at 1.71 Å, 4 Ba at 2.73–2.94 Å
O ×1 at 0.2920 0.0897 0.2032; neighbours 1 V at 1.72 Å, 3 Ba at 2.61–2.69 Å
O ×1 at 0.6924 0.4289 0.8683; neighbours 1 V at 1.72 Å, 2 La at 2.44–2.88 Å, 1 Ba at 2.74 Å
O ×1 at 0.0028 0.7544 0.5531; neighbours 1 V at 1.74 Å, 3 Ba at 2.71–3.26 Å, 1 La at 2.77 Å
O ×1 at 0.7462 0.1698 0.1603; neighbours 1 V at 1.75 Å, 1 La at 2.51 Å, 2 Ba at 2.73–2.92 Å
O ×1 at 0.1736 0.4515 0.8513; neighbours 1 V at 1.71 Å, 2 La at 2.66–2.70 Å, 1 Ba at 2.70 Å
O ×1 at 0.4695 0.7851 0.5018; neighbours 1 V at 1.72 Å, 3 Ba at 2.62–2.76 Å
O ×1 at 0.7069 0.9690 0.3456; neighbours 1 V at 1.74 Å, 4 Ba at 2.69–3.07 Å
O ×1 at 0.0761 0.2765 0.0154; neighbours 1 V at 1.71 Å, 2 La at 2.57–3.29 Å, 2 Ba at 2.77–2.92 Å
O ×1 at 0.4199 0.6187 0.6914; neighbours 1 V at 1.71 Å, 2 La at 2.49–3.36 Å, 1 Ba at 2.71 Å
O ×1 at 0.2135 0.5287 0.4537; neighbours 1 V at 1.68 Å, 3 Ba at 2.57–3.47 Å
O ×1 at 0.5628 0.8972 0.1019; neighbours 1 V at 1.66 Å, 3 Ba at 2.94–3.41 Å
O ×1 at 0.9069 0.2015 0.7670; neighbours 1 V at 1.67 Å, 4 Ba at 2.54–3.40 Å
O ×1 at 0.1013 0.7736 0.2222; neighbours 1 V at 1.70 Å, 4 Ba at 2.72–3.27 Å
O ×1 at 0.4689 0.1274 0.8944; neighbours 1 V at 1.73 Å, 1 La at 2.60 Å, 3 Ba at 3.09–3.60 Å
O ×1 at 0.8044 0.4530 0.5985; neighbours 1 V at 1.74 Å, 1 La at 2.52 Å, 2 Ba at 3.11–3.15 Å
Volume 292.6 Å³ per formula unit, formation energy -5661 kJ/mol

---

### Ba2LaWO6
Space group P2_1/c (No. 14), 20 atoms in the conventional cell
Cell: a = 6.086 Å, b = 6.025 Å, c = 10.543 Å, β = 125.26 °
Ba ×4 at 0.2475 0.0181 0.2499; neighbours 12 O at 2.71–3.46 Å
La ×2 at 0.5000 0.5000 0.5000; neighbours 6 O at 2.34–2.41 Å
W ×2 at 0.0000 0.5000 0.0000; neighbours 6 O at 1.94–2.00 Å
O ×4 at 0.1634 0.2497 0.9690; neighbours 1 W at 1.94 Å, 1 La at 2.41 Å, 4 Ba at 2.74–3.46 Å
O ×4 at 0.7748 0.2031 0.5306; neighbours 1 W at 2.00 Å, 1 La at 2.34 Å, 4 Ba at 2.74–3.45 Å
O ×4 at 0.2870 0.4931 0.2287; neighbours 1 W at 2.00 Å, 1 La at 2.36 Å, 4 Ba at 2.71–3.39 Å
Volume 157.9 Å³ per formula unit, formation energy -2923 kJ/mol

---

### BaLa2WO7
Space group P2_1/c (No. 14), 44 atoms in the conventional cell
Cell: a = 8.828 Å, b = 5.810 Å, c = 12.824 Å, β = 105.07 °
Ba ×4 at 0.4814 0.5163 0.1340; neighbours 11 O at 2.65–3.41 Å
La ×4 at 0.1957 0.0124 0.0837; neighbours 9 O at 2.33–3.26 Å
La ×4 at 0.0671 0.5181 0.8677; neighbours 9 O at 2.36–3.33 Å
W ×4 at 0.2827 0.5256 0.3392; neighbours 6 O at 1.88–1.98 Å
O ×4 at 0.4973 0.5252 0.3429; neighbours 1 W at 1.88 Å, 1 La at 2.63 Å, 3 Ba at 2.65–2.97 Å
O ×4 at 0.0570 0.5461 0.3231; neighbours 1 W at 1.95 Å, 5 La at 2.44–3.33 Å
O ×4 at 0.2966 0.2685 0.4325; neighbours 1 W at 1.90 Å, 2 La at 2.59–2.66 Å, 2 Ba at 2.75–3.14 Å
O ×4 at 0.2574 0.8119 0.2531; neighbours 1 W at 1.98 Å, 2 La at 2.40–2.69 Å, 2 Ba at 2.66–3.28 Å
O ×4 at 0.3084 0.7393 0.4591; neighbours 1 W at 1.94 Å, 2 La at 2.55–2.57 Å, 2 Ba at 2.76–2.93 Å
O ×4 at 0.2346 0.3536 0.2077; neighbours 1 W at 1.91 Å, 2 La at 2.51–2.69 Å, 2 Ba at 2.76–3.41 Å
O ×4 at 0.0052 0.7372 0.0100; neighbours 4 La at 2.33–2.40 Å
Volume 158.8 Å³ per formula unit, formation energy -3487 kJ/mol


# Crystal structure (±0.7 kcal/mol per atom)

Ba2LaWO6
Space group Fm-3m (No. 225), 40 atoms in the conventional cell
Cell: a = 8.602 Å
Ba ×8 at 0.2500 0.2500 0.7500
La ×4 at 0.0000 0.0000 0.5000
W ×4 at 0.0000 0.0000 0.0000
O ×24 at 0.7724 0.0000 0.0000
Volume 159.1 Å³ per formula unit, formation energy -696 kcal/mol
Same arrangement of atoms: Rb2CuYI6, SmEu2NbO6, Ba2PrZrO6, Cs2LiPrCl6